Relaxed crystal structures (computed, machine-learned potential, ±0.7 kcal/mol per atom)

### BaTbEuSbO6
Space group F-43m (No. 216), 40 atoms in the conventional cell
Cell: a = 8.363 Å
Ba ×4 at 0.5000 0.5000 0.5000
Tb ×4 at 0.7500 0.7500 0.7500
Eu ×4 at 0.0000 0.5000 0.5000
Sb ×4 at 0.7500 0.2500 0.7500
O ×24 at 0.0146 0.7500 0.7500
Volume 146.2 Å³ per formula unit, formation energy -687 kcal/mol
Same arrangement of atoms: CaNdCrHfO6, NaInNbWO6, BaCaCeHfO6, CaPrCrHfO6

### BaTbEuSbO6
Space group P-1 (No. 2), 20 atoms in the conventional cell
Cell: a = 5.898 Å, b = 5.903 Å, c = 8.320 Å, α = 89.76 °, β = 89.74 °, γ = 89.62 °
Ba ×2 at 0.9906 0.9960 0.2496
Tb ×1 at 0.0000 0.5000 0.0000
Tb ×1 at 0.5000 0.0000 0.5000
Eu ×2 at 0.4830 0.5016 0.2505
Sb ×1 at 0.5000 0.0000 0.0000
Sb ×1 at 0.0000 0.5000 0.5000
O ×2 at 0.7499 0.2202 0.9811
O ×2 at 0.2618 0.2940 0.5409
O ×2 at 0.2847 0.2526 0.9574
O ×2 at 0.7862 0.2437 0.5136
O ×2 at 0.0397 0.4545 0.2659
O ×2 at 0.4808 0.0646 0.2339
Volume 144.8 Å³ per formula unit, formation energy -691 kcal/mol

### BaEuYSbO6
Space group P-1 (No. 2), 20 atoms in the conventional cell
Cell: a = 5.875 Å, b = 5.877 Å, c = 8.286 Å, α = 89.92 °, β = 89.87 °, γ = 89.59 °
Ba ×2 at 0.9931 0.9952 0.2497
Eu ×2 at 0.4885 0.4961 0.2498
Y ×1 at 0.0000 0.5000 0.0000
Y ×1 at 0.5000 0.0000 0.5000
Sb ×1 at 0.5000 0.0000 0.0000
Sb ×1 at 0.0000 0.5000 0.5000
O ×2 at 0.7503 0.2221 0.9911
O ×2 at 0.2607 0.2906 0.5396
O ×2 at 0.2843 0.2546 0.9596
O ×2 at 0.7834 0.2443 0.5049
O ×2 at 0.0444 0.4627 0.2646
O ×2 at 0.4736 0.0550 0.2353
Volume 143.0 Å³ per formula unit, formation energy -701 kcal/mol

### BaEu2Sc2O7
Space group P4_2/mnm (No. 136), 48 atoms in the conventional cell
Cell: a = 5.767 Å, c = 19.884 Å
Ba ×4 at 0.2391 0.7609 0.5000
Eu ×8 at 0.2208 0.7792 0.3148
Sc ×8 at 0.2413 0.7587 0.1038
O ×4 at 0.2856 0.2856 0.5000
O ×8 at 0.3196 0.6804 0.2118
O ×8 at 0.0000 0.5000 0.3842
O ×4 at 0.5000 0.5000 0.3671
O ×4 at 0.5000 0.5000 0.0952
Volume 165.3 Å³ per formula unit, formation energy -1003 kcal/mol
Same arrangement of atoms: BaLa2In2O7, BaGd2Sc2O7, BaPr2Sc2O7, SrTb2Fe2O7

### BaSrEuSeO6
Space group F-43m (No. 216), 40 atoms in the conventional cell
Cell: a = 8.243 Å
Ba ×4 at 0.5000 0.5000 0.0000
Sr ×4 at 0.2500 0.2500 0.7500
Eu ×4 at 0.0000 0.5000 0.0000
Se ×4 at 0.2500 0.7500 0.7500
O ×24 at 0.9671 0.7500 0.2500
Volume 140.0 Å³ per formula unit, formation energy -552 kcal/mol
Same arrangement of atoms: NaDySnWO6

### BaSmEuVO6
Space group F-43m (No. 216), 40 atoms in the conventional cell
Cell: a = 8.238 Å
Ba ×4 at 0.5000 0.5000 0.0000
Sm ×4 at 0.2500 0.2500 0.2500
Eu ×4 at 0.5000 0.5000 0.5000
V ×4 at 0.2500 0.7500 0.2500
O ×24 at 0.0218 0.7500 0.2500
Volume 139.8 Å³ per formula unit, formation energy -713 kcal/mol
Same arrangement of atoms: SrNdHfTiO6, KLaGdSbO6, CaPrFeZrO6, KTbPrNbO6

### BaSmEuVO6
Space group P2/c (No. 13), 40 atoms in the conventional cell
Cell: a = 8.162 Å, b = 8.232 Å, c = 11.523 Å, β = 134.54 °
Ba ×2 at 0.0000 0.7324 0.7500
Ba ×2 at 0.0000 0.7698 0.2500
Sm ×2 at 0.0000 0.5000 0.0000
Sm ×2 at 0.5000 0.0000 0.0000
Eu ×2 at 0.5000 0.2328 0.2500
Eu ×2 at 0.5000 0.3053 0.7500
V ×2 at 0.0000 0.0000 0.5000
V ×2 at 0.5000 0.5000 0.5000
O ×4 at 0.7354 0.0680 0.4688
O ×4 at 0.7635 0.4745 0.5419
O ×4 at 0.1970 0.9546 0.7220
O ×4 at 0.3256 0.5522 0.7640
O ×4 at 0.8880 0.7652 0.4453
O ×4 at 0.4956 0.7327 0.4494
Volume 138.0 Å³ per formula unit, formation energy -731 kcal/mol

### BaSmEuWO6
Space group F-43m (No. 216), 40 atoms in the conventional cell
Cell: a = 8.406 Å
Ba ×4 at 0.2500 0.7500 0.7500
Sm ×4 at 0.0000 0.0000 0.5000
Eu ×4 at 0.7500 0.7500 0.7500
W ×4 at 0.0000 0.5000 0.5000
O ×24 at 0.7678 0.0000 0.0000
Volume 148.5 Å³ per formula unit, formation energy -697 kcal/mol
Same arrangement of atoms: NaSrBiZrO6, SrCrSnSbO6, BaTbEuVO6, SrPrSnVO6